# Relaxed crystal structure (calculated, from a machine-learned potential, ±0.03 eV/atom)

CaCe2S4
Space group I-42d (No. 122), 28 atoms in the conventional cell
Cell: a = 8.527 Å, c = 8.598 Å
Ca ×4 at 0.0000 0.0000 0.0000; neighbours 8 S at 2.85–3.09 Å
Ce ×8 at 0.1286 0.7500 0.6250; neighbours 8 S at 2.86–3.08 Å
S ×16 at 0.4263 0.6787 0.8038; neighbours 2 Ca at 2.85–3.09 Å, 4 Ce at 2.86–3.08 Å
Volume 156.3 Å³ per formula unit, formation energy -2.454 eV/atom

---

# Relaxed crystal structures

### CaCe8Se12
Space group Cc (No. 9), 84 atoms in the conventional cell
Cell: a = 12.581 Å, b = 12.582 Å, c = 14.725 Å, β = 115.28 °
Ca ×4 at 0.8958 0.8126 0.1665; neighbours 8 Se at 2.97–3.20 Å
Ce ×4 at 0.0630 0.6873 0.0007; neighbours 8 Se at 2.99–3.17 Å
Ce ×4 at 0.4158 0.6231 0.0831; neighbours 8 Se at 2.99–3.19 Å
Ce ×4 at 0.8537 0.0625 0.3331; neighbours 8 Se at 3.00–3.17 Å
Ce ×4 at 0.7484 0.3734 0.2501; neighbours 8 Se at 3.00–3.17 Å
Ce ×4 at 0.5210 0.9374 0.1669; neighbours 8 Se at 3.00–3.15 Å
Ce ×4 at 0.7305 0.6890 0.3330; neighbours 8 Se at 2.99–3.18 Å
Ce ×4 at 0.0828 0.6256 0.4167; neighbours 8 Se at 3.00–3.16 Å
Ce ×4 at 0.6888 0.4359 0.4999; neighbours 8 Se at 2.99–3.18 Å
Se ×4 at 0.6307 0.7487 0.1157; neighbours 5 Ce at 2.99–3.15 Å, 1 Ca at 3.19 Å
Se ×4 at 0.0274 0.9259 0.0494; neighbours 5 Ce at 2.99–3.16 Å, 1 Ca at 3.19 Å
Se ×4 at 0.5683 0.5024 0.2842; neighbours 5 Ce at 2.99–3.17 Å, 1 Ca at 3.19 Å
Se ×4 at 0.7758 0.3248 0.0500; neighbours 6 Ce at 3.00–3.18 Å
Se ×4 at 0.4664 0.7504 0.2831; neighbours 6 Ce at 3.00–3.18 Å
Se ×4 at 0.7325 0.9977 0.1166; neighbours 1 Ca at 2.98 Å, 5 Ce at 3.00–3.17 Å
Se ×4 at 0.8575 0.5728 0.2175; neighbours 5 Ce at 3.00–3.16 Å, 1 Ca at 3.20 Å
Se ×4 at 0.1061 0.6742 0.2167; neighbours 1 Ca at 2.98 Å, 5 Ce at 2.99–3.17 Å
Se ×4 at 0.3019 0.7482 0.4509; neighbours 1 Ca at 2.98 Å, 5 Ce at 3.00–3.16 Å
Se ×4 at 0.6918 0.9242 0.3842; neighbours 6 Ce at 3.00–3.15 Å
Se ×4 at 0.9421 0.8265 0.3816; neighbours 1 Ca at 2.97 Å, 5 Ce at 2.99–3.19 Å
Se ×4 at 0.8993 0.4998 0.4500; neighbours 6 Ce at 3.00–3.17 Å
Volume 526.9 Å³ per formula unit, formation energy −2.244 eV/atom

---

### CaCl2
Space group Pnma (No. 62), 12 atoms in the conventional cell
Cell: a = 7.182 Å, b = 4.379 Å, c = 8.642 Å
Ca ×4 at 0.7580 0.2500 0.1019; neighbours 9 Cl at 2.81–3.49 Å
Cl ×4 at 0.1407 0.7500 0.5812; neighbours 4 Ca at 2.83–2.87 Å
Cl ×4 at 0.0111 0.7500 0.1600; neighbours 5 Ca at 2.81–3.49 Å
Volume 67.9 Å³ per formula unit, formation energy −2.726 eV/atom

---

### CaCl2
Space group Pnnm (No. 58), 6 atoms in the conventional cell
Cell: a = 6.175 Å, b = 6.430 Å, c = 4.142 Å
Ca ×2 at 0.5000 0.5000 0.0000; neighbours 6 Cl at 2.73 Å
Cl ×4 at 0.7657 0.1610 0.0000; neighbours 3 Ca at 2.73 Å
Volume 82.2 Å³ per formula unit, formation energy −2.765 eV/atom

---

### CaCl2
Space group P4_2/mnm (No. 136), 6 atoms in the conventional cell
Cell: a = 6.358 Å, c = 4.154 Å
Ca ×2 at 0.0000 0.0000 0.5000; neighbours 6 Cl at 2.72 Å
Cl ×4 at 0.8029 0.8029 0.0000; neighbours 3 Ca at 2.72 Å
Volume 84.0 Å³ per formula unit, formation energy −2.763 eV/atom

---

### Ca5Cr3ClO12
Space group P-3 (No. 147), 42 atoms in the conventional cell
Cell: a = 10.116 Å, c = 6.655 Å
Ca ×2 at 0.6667 0.3333 0.5012; neighbours 9 O at 2.37–2.89 Å
Ca ×2 at 0.3333 0.6667 0.9946; neighbours 9 O at 2.37–2.92 Å
Ca ×6 at 0.0344 0.2697 0.7535; neighbours 5 O at 2.31–2.45 Å, 2 Cl at 3.05–3.08 Å
Cr ×6 at 0.3840 0.4133 0.7439; neighbours 4 O at 1.67–1.73 Å
Cl ×1 at 0.0000 0.0000 0.5000; neighbours 6 Ca at 3.08 Å
Cl ×1 at 0.0000 0.0000 0.0000; neighbours 6 Ca at 3.05 Å
O ×6 at 0.5205 0.3668 0.7530; neighbours 1 Cr at 1.67 Å, 2 Ca at 2.37 Å
O ×6 at 0.4683 0.6104 0.7457; neighbours 1 Cr at 1.73 Å, 3 Ca at 2.31–2.39 Å
O ×6 at 0.2626 0.3538 0.5458; neighbours 1 Cr at 1.69 Å, 3 Ca at 2.34–2.89 Å
O ×6 at 0.7363 0.6489 0.0527; neighbours 1 Cr at 1.72 Å, 3 Ca at 2.33–2.92 Å
Volume 294.9 Å³ per formula unit, formation energy −2.668 eV/atom

---

### Cs2CaCl4
Space group I4/mmm (No. 139), 14 atoms in the conventional cell
Cell: a = 5.321 Å, c = 17.088 Å
Cs ×4 at 0.5000 0.5000 0.8567; neighbours 9 Cl at 3.39–3.77 Å
Ca ×2 at 0.5000 0.5000 0.5000; neighbours 6 Cl at 2.66–2.71 Å
Cl ×4 at 0.5000 0.5000 0.6586; neighbours 1 Ca at 2.71 Å, 5 Cs at 3.39–3.77 Å
Cl ×4 at 0.0000 0.5000 0.0000; neighbours 2 Ca at 2.66 Å, 4 Cs at 3.62 Å
Volume 241.9 Å³ per formula unit, formation energy −2.553 eV/atom

---

### CsCaCl3
Space group I4/mcm (No. 140), 20 atoms in the conventional cell
Cell: a = 7.551 Å, c = 10.763 Å
Cs ×4 at 0.0000 0.5000 0.2500; neighbours 12 Cl at 3.60–4.00 Å
Ca ×4 at 0.5000 0.5000 0.5000; neighbours 6 Cl at 2.68 Å
Cl ×8 at 0.2234 0.7234 0.0000; neighbours 2 Ca at 2.68 Å, 4 Cs at 3.60–4.00 Å
Cl ×4 at 0.0000 0.0000 0.2500; neighbours 2 Ca at 2.69 Å, 4 Cs at 3.78 Å
Volume 153.4 Å³ per formula unit, formation energy −2.653 eV/atom

---

### Cs3Ca2Cl7
Space group I4/mmm (No. 139), 24 atoms in the conventional cell
Cell: a = 5.340 Å, c = 27.716 Å
Cs ×4 at 0.0000 0.0000 0.3171; neighbours 9 Cl at 3.39–3.79 Å
Cs ×2 at 0.5000 0.5000 0.0000; neighbours 12 Cl at 3.74–3.78 Å
Ca ×4 at 0.0000 0.0000 0.0978; neighbours 6 Cl at 2.67–2.71 Å
Cl ×8 at 0.0000 0.5000 0.0947; neighbours 2 Ca at 2.67 Å, 4 Cs at 3.62–3.74 Å
Cl ×4 at 0.0000 0.0000 0.1948; neighbours 1 Ca at 2.69 Å, 5 Cs at 3.39–3.79 Å
Cl ×2 at 0.0000 0.0000 0.0000; neighbours 2 Ca at 2.71 Å, 4 Cs at 3.78 Å
Volume 395.1 Å³ per formula unit, formation energy −2.596 eV/atom